Crystal structure (calculated, from a machine-learned potential, ±0.03 eV/atom)

### NaCo2O4
Space group R3m (No. 160), 21 atoms in the conventional cell
Cell: a = 2.833 Å, c = 29.563 Å
Na ×3 at 0.0000 0.0000 0.4156; neighbours 6 O at 2.29–2.35 Å
Co ×3 at 0.3333 0.6667 0.6596; neighbours 6 O at 1.86–1.94 Å
Co ×3 at 0.0000 0.0000 0.5080; neighbours 6 O at 1.85–1.94 Å
O ×3 at 0.6667 0.3333 0.6299; neighbours 3 Co at 1.86 Å
O ×3 at 0.3333 0.6667 0.4725; neighbours 3 Co at 1.94 Å, 3 Na at 2.35 Å
O ×3 at 0.6667 0.3333 0.5376; neighbours 3 Co at 1.85 Å
O ×3 at 0.3333 0.6667 0.3615; neighbours 3 Co at 1.94 Å, 3 Na at 2.29 Å
Volume 68.5 Å³ per formula unit, formation energy -1.266 eV/atom